Isostructural ZnLa2LO6, L = Ti, Mn, Fe and Ni, R-3 (No. 148) (calculated, machine-learned potential, ±0.03 eV/atom)

compound   a (Å)  c (Å)   volume per formula unit (Å³)  L–O distance (Å)  formation energy (eV/atom)
ZnLa2TiO6  5.605  13.366  121.2                         1.94              −3.316
ZnLa2MnO6  5.540  13.183  116.8                         1.89              −2.910
ZnLa2FeO6  5.534  13.126  116.1                         1.89              −2.704
ZnLa2NiO6  5.504  13.075  114.4                         1.87              −2.572

Isostructural ZnE, E = O, S, Se and Te, P6_3mc (No. 186) (±0.03 eV per atom)

compound: ZnO, ZnS, ZnSe, ZnTe
a (Å): 3.243, 3.813, 3.989, 4.292
c (Å): 5.179, 6.249, 6.549, 7.063
E–Zn distance (Å): 1.97, 2.34, 2.45, 2.63
energy of formation (eV per formula unit): -3.65, -2.09, -1.84, -1.21